Relaxed crystal structures (computed, ±5 kJ/mol per atom)

### CaCO4
Space group P3_1 (No. 144), 54 atoms in the conventional cell
Cell: a = 10.701 Å, c = 7.815 Å
Ca ×3 at 0.5550 0.1063 0.7221
Ca ×3 at 0.2286 0.1183 0.0563
Ca ×3 at 0.2122 0.4385 0.7412
C ×3 at 0.5205 0.3070 0.0297
C ×3 at 0.0333 0.1444 0.7342
C ×3 at 0.1838 0.5557 0.0980
O ×3 at 0.9442 0.0085 0.7432
O ×3 at 0.1077 0.2216 0.2199
O ×3 at 0.2864 0.6799 0.7796
O ×3 at 0.1509 0.1992 0.8211
O ×3 at 0.4613 0.1908 0.9397
O ×3 at 0.4416 0.3367 0.1257
O ×3 at 0.1229 0.6128 0.1855
O ×3 at 0.7852 0.2301 0.8796
O ×3 at 0.1071 0.4487 1.0000
O ×3 at 0.4260 0.5419 0.9244
O ×3 at 0.6573 0.3915 0.0200
O ×3 at 0.0060 0.2273 0.6421
Volume 86.1 Å³ per formula unit, formation energy -926 kJ/mol

---

### Rb2LiEuCl6
Space group Fm-3m (No. 225), 40 atoms in the conventional cell
Cell: a = 10.310 Å
Rb ×8 at 0.7500 0.7500 0.7500
Li ×4 at 0.5000 0.0000 0.0000
Eu ×4 at 0.5000 0.0000 0.5000
Cl ×24 at 0.7564 0.5000 0.0000
Volume 273.9 Å³ per formula unit, formation energy -2241 kJ/mol

---

### Eu2Cu6P5
Space group I4/mmm (No. 139), 26 atoms in the conventional cell
Cell: a = 4.052 Å, c = 24.510 Å
Eu ×4 at 0.0000 0.0000 0.6486
Cu ×8 at 0.0000 0.5000 0.9474
Cu ×4 at 0.5000 0.0000 0.7500
P ×2 at 0.0000 0.0000 0.5000
P ×4 at 0.0000 0.0000 0.8945
P ×4 at 0.0000 0.0000 0.8023
Volume 201.3 Å³ per formula unit, formation energy -719 kJ/mol

---

### AgGaTe2
Space group P-4m2 (No. 115), 4 atoms in the conventional cell
Cell: a = 4.274 Å, c = 6.516 Å
Ga ×1 at 0.5000 0.5000 0.5000
Ag ×1 at 0.0000 0.0000 0.0000
Te ×2 at 0.0000 0.5000 0.2628
Volume 119.0 Å³ per formula unit, formation energy -119 kJ/mol

---

### SrTb2Sc2O7
Space group I4/mmm (No. 139), 24 atoms in the conventional cell
Cell: a = 3.996 Å, c = 20.051 Å
Sr ×2 at 0.5000 0.5000 0.0000
Tb ×4 at 0.0000 0.0000 0.6833
Sc ×4 at 0.0000 0.0000 0.8978
O ×2 at 0.0000 0.0000 0.0000
O ×4 at 0.0000 0.0000 0.7889
O ×8 at 0.0000 0.5000 0.8871
Volume 160.1 Å³ per formula unit, formation energy -4278 kJ/mol

---

### Ba2Pd2O5
Space group P4/mmm (No. 123), 9 atoms in the conventional cell
Cell: a = 4.007 Å, c = 8.298 Å
Ba ×1 at 0.0000 0.0000 0.0000
Ba ×1 at 0.0000 0.0000 0.5000
Pd ×2 at 0.5000 0.5000 0.2524
O ×4 at 0.5000 0.0000 0.2199
O ×1 at 0.5000 0.5000 0.5000
Volume 133.2 Å³ per formula unit, formation energy -1368 kJ/mol

---

### MgTiNbO4
Space group I-4m2 (No. 119), 14 atoms in the conventional cell
Cell: a = 4.117 Å, c = 8.524 Å
Mg ×2 at 0.5000 0.5000 0.5000
Ti ×2 at 0.0000 0.0000 0.5000
Nb ×2 at 0.5000 0.0000 0.7500
O ×4 at 0.0000 0.0000 0.7555
O ×4 at 0.5000 0.0000 0.4985
Volume 72.3 Å³ per formula unit, formation energy -1853 kJ/mol

---

### Ca5Bi3
Space group Pnma (No. 62), 32 atoms in the conventional cell
Cell: a = 12.677 Å, b = 9.652 Å, c = 8.387 Å
Ca ×8 at 0.0763 0.4561 0.8079
Ca ×4 at 0.2287 0.2500 0.1793
Ca ×4 at 0.2921 0.2500 0.6508
Ca ×4 at 0.5051 0.2500 0.0353
Bi ×8 at 0.1710 0.5123 0.4358
Bi ×4 at 0.9843 0.2500 0.0793
Volume 256.5 Å³ per formula unit, formation energy -742 kJ/mol

Relaxed crystal structure (±0.03 eV/atom)

### Ba2CaI6
Space group P2_1/c (No. 14), 18 atoms in the conventional cell
Cell: a = 7.602 Å, b = 8.932 Å, c = 13.216 Å, β = 124.02 °
Ba ×4 at 0.7881 0.8875 0.7468; neighbours 8 I at 3.42–3.77 Å
Ca ×2 at 0.5000 0.5000 0.5000; neighbours 6 I at 3.05–3.11 Å
I ×4 at 0.6467 0.9701 0.2661; neighbours 1 Ca at 3.05 Å, 2 Ba at 3.42–3.46 Å
I ×4 at 0.2826 0.6887 0.9437; neighbours 1 Ca at 3.11 Å, 3 Ba at 3.51–3.75 Å
I ×4 at 0.8981 0.6744 0.5592; neighbours 1 Ca at 3.09 Å, 3 Ba at 3.46–3.77 Å
Volume 371.9 Å³ per formula unit, formation energy -2.011 eV/atom